Mixtures of solids and their lowest-energy products at 0 K (calculated, machine-learned potential)

Na2S + PbS2 -> 2 NaS + PbS   −32 ± 13 kJ/mol
SrO + Tc: no products of lower energy found
KF + CuF2 -> KCuF3   −50 ± 4 kJ/mol
In2O3 + Os: no products of lower energy found
PuF4 + Re: no products of lower energy found
BeF2 + WF6: no products of lower energy found

---

K2S + Ca ⟶ 2 K + CaS   -1.16 ± 0.14 eV
CaO + Ga: no products of lower energy found
TbCl3 + RhCl3: no products of lower energy found
16 HF + 4 Ti ⟶ 5 H2 + 2 H3F2 + 4 TiF3   -18.36 ± 1.9 eV
Yb2S3 + Al2S3: no products of lower energy found
Yb2O3 + Bi2O3: no products of lower energy found
SmN + AlN: no products of lower energy found
Dy2O3 + Re2O7: no products of lower energy found

---

AuBr3 + 3 Na -> Au + 3 NaBr   -10.63 ± 0.14 eV
Lu2S3 + PbS2 -> S + PbLu2S4   -0.21 ± 0.3 eV
Sm2O3 + Ba: no products of lower energy found
RhI3 + 3 Cs -> Rh + 3 CsI   -9.49 ± 0.14 eV
Pm2S3 + Pb: no products of lower energy found
AuBr3 + Dy -> Au + DyBr3   -7.74 ± 0.1 eV